Crystal structures (computed, from a machine-learned potential, ±0.7 kcal/mol per atom)

SrCrO3
Space group Ama2 (No. 40), 140 atoms in the conventional cell
Cell: a = 31.450 Å, b = 9.430 Å, c = 5.441 Å
Sr ×8 at 0.4585 0.6671 0.0009; neighbours 12 O at 2.57–2.99 Å
Sr ×8 at 0.3205 0.6537 0.9981; neighbours 12 O at 2.71–2.93 Å
Sr ×4 at 0.7500 0.6823 0.9946; neighbours 12 O at 2.69–2.77 Å
Sr ×8 at 0.3933 0.9940 0.0040; neighbours 12 O at 2.62–2.99 Å
Cr ×8 at 0.9348 0.6668 0.0075; neighbours 6 O at 1.82–1.95 Å, 1 Cr at 2.52 Å
Cr ×8 at 0.8549 0.6793 0.0023; neighbours 6 O at 1.85–1.93 Å, 1 Cr at 2.52 Å
Cr ×4 at 0.5000 0.0000 0.0061; neighbours 6 O at 1.83–1.95 Å
Cr ×8 at 0.2895 0.9836 0.9978; neighbours 6 O at 1.83–1.94 Å, 1 Cr at 2.48 Å
O ×4 at 0.2500 0.5640 0.2670; neighbours 2 Cr at 1.92 Å, 4 Sr at 2.69–2.79 Å
O ×8 at 0.8212 0.5962 0.2455; neighbours 2 Cr at 1.86 Å, 4 Sr at 2.71–2.80 Å
O ×8 at 0.9635 0.5707 0.2481; neighbours 2 Cr at 1.83–1.93 Å, 4 Sr at 2.62–2.94 Å
O ×8 at 0.8915 0.5195 0.0010; neighbours 2 Cr at 1.90–1.95 Å, 4 Sr at 2.71–2.77 Å
O ×8 at 0.6790 0.5954 0.7446; neighbours 2 Cr at 1.83–1.93 Å, 4 Sr at 2.72–2.75 Å
O ×4 at 0.2500 0.5652 0.7253; neighbours 2 Cr at 1.91 Å, 4 Sr at 2.69–2.80 Å
O ×8 at 0.9634 0.5691 0.7394; neighbours 2 Cr at 1.83–1.95 Å, 4 Sr at 2.62–2.99 Å
O ×8 at 0.8953 0.7518 0.2371; neighbours 2 Cr at 1.93 Å, 4 Sr at 2.57–2.89 Å
O ×8 at 0.8951 0.7483 0.7723; neighbours 2 Cr at 1.90–1.95 Å, 4 Sr at 2.61–2.93 Å
O ×4 at 0.7500 0.6718 0.4961; neighbours 2 Cr at 1.92 Å, 4 Sr at 2.71–2.76 Å
O ×8 at 0.9700 0.8195 0.9926; neighbours 2 Cr at 1.82–1.95 Å, 4 Sr at 2.67–2.99 Å
O ×8 at 0.3234 0.6551 0.4954; neighbours 2 Cr at 1.85–1.94 Å, 4 Sr at 2.67–2.77 Å
Volume 57.6 Å³ per formula unit, formation energy -302 kcal/mol

---

SrCrO4
Space group P2_1/c (No. 14), 24 atoms in the conventional cell
Cell: a = 6.703 Å, b = 7.366 Å, c = 8.555 Å, β = 126.60 °
Sr ×4 at 0.1680 0.3429 0.7706; neighbours 10 O at 2.56–3.27 Å
Cr ×4 at 0.6868 0.3355 0.8016; neighbours 4 O at 1.64–1.66 Å
O ×4 at 0.4035 0.2792 0.6189; neighbours 1 Cr at 1.64 Å, 2 Sr at 2.56–2.62 Å
O ×4 at 0.7988 0.4976 0.7409; neighbours 1 Cr at 1.65 Å, 2 Sr at 2.56–2.60 Å
O ×4 at 0.6680 0.3990 0.9762; neighbours 1 Cr at 1.64 Å, 3 Sr at 2.58–3.27 Å
O ×4 at 0.8824 0.1617 0.8804; neighbours 1 Cr at 1.66 Å, 3 Sr at 2.60–2.91 Å
Volume 84.8 Å³ per formula unit, formation energy -341 kcal/mol

---

SrCrO2
Space group P4/mmm (No. 123), 4 atoms in the conventional cell
Cell: a = 3.987 Å, c = 3.400 Å
Sr ×1 at 0.5000 0.5000 0.5000; neighbours 8 O at 2.62 Å
Cr ×1 at 0.0000 0.0000 0.0000; neighbours 4 O at 1.99 Å
O ×2 at 0.0000 0.5000 0.0000; neighbours 2 Cr at 1.99 Å, 4 Sr at 2.62 Å
Volume 54.0 Å³ per formula unit, formation energy -231 kcal/mol
Same arrangement of atoms: CaCuO2, NiNdO2, SrCuO2, CaCuS2

---

SrCr2O7
Space group P4_2/nmc (No. 137), 80 atoms in the conventional cell, origin choice 2
Cell: a = 11.120 Å, c = 9.542 Å
Sr ×8 at 0.0531 0.5531 0.7500; neighbours 8 O at 2.51–2.68 Å
Cr ×8 at 0.4002 0.7500 0.0551; neighbours 4 O at 1.61–1.75 Å
Cr ×8 at 0.7500 0.6114 0.9842; neighbours 4 O at 1.61–1.77 Å
O ×4 at 0.7500 0.7500 0.0748; neighbours 2 Cr at 1.77 Å
O ×8 at 0.7500 0.0984 0.3827; neighbours 1 Cr at 1.65 Å, 2 Sr at 2.58 Å
O ×16 at 0.8676 0.6065 0.8866; neighbours 1 Cr at 1.61 Å, 1 Sr at 2.51 Å
O ×16 at 0.8695 0.0342 0.6123; neighbours 1 Cr at 1.61 Å, 1 Sr at 2.61 Å
O ×8 at 0.5038 0.7500 0.6030; neighbours 1 Cr at 1.65 Å, 2 Sr at 2.68 Å
O ×4 at 0.7500 0.2500 0.6104; neighbours 2 Cr at 1.75 Å
Volume 147.5 Å³ per formula unit, formation energy -484 kcal/mol

---

Crystal structures (±0.03 eV/atom)

Sr3Cr2O7
Space group Cm (No. 8), 24 atoms in the conventional cell
Cell: a = 16.131 Å, b = 3.224 Å, c = 6.914 Å, β = 101.54 °
Sr ×2 at 0.1548 0.5000 0.5129
Sr ×2 at 0.4321 0.0000 0.4868
Sr ×2 at 0.5192 0.5000 0.0809
Cr ×2 at 0.2222 0.0000 0.1319
Cr ×2 at 0.3448 0.5000 0.8158
O ×2 at 0.3850 0.5000 0.2184
O ×2 at 0.2729 0.0000 0.5000
O ×2 at 0.2973 0.5000 0.1007
O ×2 at 0.0418 0.0000 0.4496
O ×2 at 0.2605 0.0000 0.7154
O ×2 at 0.1417 0.5000 0.1364
O ×2 at 0.4275 0.0000 0.8510
Volume 176.2 Å³ per formula unit, formation energy -1.993 eV/atom

SrCrO3
Space group Pm-3m (No. 221), 5 atoms in the conventional cell
Cell: a = 3.800 Å
Sr ×1 at 0.5000 0.5000 0.5000
Cr ×1 at 0.0000 0.0000 0.0000
O ×3 at 0.5000 0.0000 0.0000
Volume 54.9 Å³ per formula unit, formation energy -2.633 eV/atom
Same arrangement of atoms: SmTiO3, NaZnO3, YbTiO3, InTaO3

SrCrO4
Space group P2_1/c (No. 14), 24 atoms in the conventional cell
Cell: a = 7.524 Å, b = 7.332 Å, c = 7.104 Å, β = 95.80 °
Sr ×4 at 0.1440 0.5645 0.7602
Cr ×4 at 0.6845 0.5219 0.7588
O ×4 at 0.8320 0.5805 0.5666
O ×4 at 0.4684 0.5103 0.7597
O ×4 at 0.8116 0.3645 0.8993
O ×4 at 0.1642 0.2186 0.7808
Volume 97.5 Å³ per formula unit, formation energy -1.871 eV/atom